# Relaxed crystal structures (computed, ±5 kJ/mol per atom)

### Y2Fe17
Space group R-3m (No. 166), 57 atoms in the conventional cell
Cell: a = 8.493 Å, c = 12.390 Å
Y ×6 at 0.6667 0.3333 0.9931; neighbours 19 Fe at 3.01–3.26 Å, 1 Y at 3.96 Å
Fe ×9 at 0.8333 0.1667 0.1667; neighbours 10 Fe at 2.43–2.60 Å, 2 Y at 3.26 Å
Fe ×18 at 0.2938 0.2938 0.0000; neighbours 11 Fe at 2.43–3.50 Å, 2 Y at 3.01 Å
Fe ×18 at 0.4999 0.5001 0.8444; neighbours 9 Fe at 2.45–2.65 Å, 3 Y at 3.07–3.24 Å
Fe ×6 at 0.6667 0.3333 0.2370; neighbours 13 Fe at 2.39–2.77 Å, 1 Y at 3.02 Å
Volume 258.0 Å³ per formula unit, formation energy 7 kJ/mol
Same arrangement of atoms: Tb2Fe17, Gd2Fe17, Dy2Fe17

### CaZn2Ti8O19
Space group P1 (No. 1), 60 atoms in the conventional cell
Cell: a = 9.152 Å, b = 9.174 Å, c = 9.175 Å, α = 68.62 °, β = 68.70 °, γ = 68.68 °
Ca ×1 at 0.9786 0.0082 0.9889; neighbours 12 O at 2.53–2.98 Å
Ca ×1 at 0.5022 0.4996 0.4978; neighbours 6 O at 2.29–2.31 Å
Ti ×1 at 0.1514 0.7199 0.2941; neighbours 6 O at 1.87–2.08 Å
Ti ×1 at 0.7238 0.3050 0.1502; neighbours 6 O at 1.84–2.08 Å
Ti ×1 at 0.3010 0.1486 0.7212; neighbours 6 O at 1.90–2.02 Å
Ti ×1 at 0.8479 0.2865 0.6890; neighbours 6 O at 1.87–2.08 Å
Ti ×1 at 0.2776 0.6949 0.8521; neighbours 6 O at 1.86–2.05 Å
Ti ×1 at 0.6996 0.8505 0.2769; neighbours 6 O at 1.83–2.06 Å
Ti ×1 at 0.6457 0.0771 0.4727; neighbours 6 O at 1.83–2.17 Å
Ti ×1 at 0.0822 0.4732 0.6410; neighbours 6 O at 1.83–2.13 Å
Ti ×1 at 0.4803 0.6344 0.0821; neighbours 6 O at 1.83–2.10 Å
Ti ×1 at 0.3606 0.9179 0.5296; neighbours 6 O at 1.83–2.09 Å
Ti ×1 at 0.9208 0.5236 0.3578; neighbours 6 O at 1.84–2.19 Å
Ti ×1 at 0.5270 0.3571 0.9231; neighbours 6 O at 1.84–2.14 Å
Ti ×1 at 0.1233 0.3519 0.0176; neighbours 6 O at 1.86–2.02 Å
Ti ×1 at 0.3448 0.0172 0.1340; neighbours 6 O at 1.88–2.09 Å
Ti ×1 at 0.9864 0.8708 0.6453; neighbours 6 O at 1.85–2.14 Å
Ti ×1 at 0.6524 0.9815 0.8676; neighbours 6 O at 1.90–2.07 Å
Zn ×1 at 0.3080 0.3081 0.3116; neighbours 4 O at 1.96–2.00 Å
Zn ×1 at 0.6893 0.6923 0.6925; neighbours 4 O at 1.96–2.01 Å
Zn ×1 at 0.0109 0.1336 0.3459; neighbours 6 O at 2.01–2.20 Å
Zn ×1 at 0.8683 0.6555 0.9899; neighbours 6 O at 2.01–2.18 Å
O ×1 at 0.2987 0.4592 0.9200; neighbours 3 Ti at 1.95–1.98 Å
O ×1 at 0.4555 0.9223 0.3002; neighbours 3 Ti at 1.90–2.04 Å
O ×1 at 0.9131 0.3056 0.4664; neighbours 2 Ti at 1.87–1.90 Å, 1 Zn at 2.01 Å
O ×1 at 0.6946 0.5362 0.0867; neighbours 2 Ti at 1.85–1.93 Å, 1 Zn at 2.01 Å
O ×1 at 0.5407 0.0798 0.7031; neighbours 3 Ti at 1.90–2.01 Å
O ×1 at 0.0796 0.7006 0.5420; neighbours 3 Ti at 1.89–2.08 Å
O ×1 at 0.0681 0.2376 0.7173; neighbours 3 Ti at 1.99–2.05 Å, 1 Ca at 2.69 Å
O ×1 at 0.2392 0.7093 0.0702; neighbours 3 Ti at 1.94–2.09 Å, 1 Ca at 2.97 Å
O ×1 at 0.7143 0.0685 0.2438; neighbours 3 Ti at 1.96–2.04 Å, 1 Ca at 2.74 Å
O ×1 at 0.9313 0.7606 0.2854; neighbours 3 Ti at 1.94–2.06 Å, 1 Ca at 2.85 Å
O ×1 at 0.7558 0.2829 0.9335; neighbours 3 Ti at 1.98–2.08 Å, 1 Ca at 2.62 Å
O ×1 at 0.2914 0.9297 0.7616; neighbours 3 Ti at 1.93–2.04 Å, 1 Ca at 2.88 Å
O ×1 at 0.9434 0.2397 0.1328; neighbours 2 Ti at 1.84–2.02 Å, 1 Zn at 2.05 Å, 1 Ca at 2.76 Å
O ×1 at 0.2403 0.1542 0.9408; neighbours 3 Ti at 1.90–2.09 Å, 1 Ca at 2.98 Å
O ×1 at 0.1605 0.9358 0.2291; neighbours 2 Ti at 1.87 Å, 1 Zn at 2.20 Å, 1 Ca at 2.98 Å
O ×1 at 0.0624 0.7737 0.8422; neighbours 2 Ti at 1.86–1.96 Å, 1 Zn at 2.18 Å, 1 Ca at 2.68 Å
O ×1 at 0.7593 0.8688 0.0590; neighbours 2 Ti at 1.83–2.07 Å, 1 Zn at 2.06 Å, 1 Ca at 2.53 Å
O ×1 at 0.8458 0.0600 0.7642; neighbours 3 Ti at 1.94–2.14 Å, 1 Ca at 2.58 Å
O ×1 at 0.2232 0.2128 0.2041; neighbours 2 Ti at 1.93–2.02 Å, 2 Zn at 2.00–2.12 Å
O ×1 at 0.7827 0.7947 0.7849; neighbours 2 Ti at 1.93–2.04 Å, 2 Zn at 2.01–2.09 Å
O ×1 at 0.3737 0.6330 0.2948; neighbours 2 Ti at 1.83–1.90 Å, 1 Ca at 2.29 Å
O ×1 at 0.6393 0.2924 0.3750; neighbours 2 Ti at 1.84–1.90 Å, 1 Ca at 2.29 Å
O ×1 at 0.2969 0.3718 0.6311; neighbours 2 Ti at 1.83–1.90 Å, 1 Ca at 2.30 Å
O ×1 at 0.6235 0.3677 0.7066; neighbours 2 Ti at 1.84–1.88 Å, 1 Ca at 2.29 Å
O ×1 at 0.3686 0.7028 0.6284; neighbours 2 Ti at 1.83–1.90 Å, 1 Ca at 2.31 Å
O ×1 at 0.7059 0.6283 0.3604; neighbours 2 Ti at 1.84–1.88 Å, 1 Ca at 2.30 Å
O ×1 at 0.9994 0.5008 0.1500; neighbours 2 Ti at 1.84–1.93 Å, 1 Zn at 2.03 Å
O ×1 at 0.5144 0.1398 0.9876; neighbours 3 Ti at 1.90–2.03 Å
O ×1 at 0.1425 0.9839 0.5243; neighbours 2 Ti at 1.85–1.88 Å, 1 Zn at 2.15 Å
O ×1 at 0.0196 0.4811 0.8546; neighbours 2 Ti at 1.85 Å, 1 Zn at 2.15 Å
O ×1 at 0.4872 0.8604 0.0115; neighbours 3 Ti at 1.94–1.99 Å
O ×1 at 0.8533 0.0007 0.4956; neighbours 2 Ti at 1.83–1.94 Å, 1 Zn at 2.02 Å
O ×1 at 0.1357 0.4868 0.3913; neighbours 1 Zn at 1.97 Å, 3 Ti at 1.99–2.13 Å
O ×1 at 0.4841 0.3897 0.1372; neighbours 1 Zn at 1.96 Å, 3 Ti at 1.97–2.10 Å
O ×1 at 0.3889 0.1351 0.4893; neighbours 1 Zn at 1.96 Å, 3 Ti at 1.99–2.17 Å
O ×1 at 0.8633 0.5145 0.6138; neighbours 1 Zn at 1.96 Å, 3 Ti at 1.99–2.19 Å
O ×1 at 0.5138 0.6085 0.8662; neighbours 1 Zn at 1.96 Å, 3 Ti at 1.98–2.14 Å
O ×1 at 0.6079 0.8634 0.5143; neighbours 1 Zn at 1.96 Å, 3 Ti at 1.99–2.09 Å
Volume 322.1 Å³ per formula unit, formation energy -9017 kJ/mol

### LiMn2P5O15
Space group P2_1/m (No. 11), 46 atoms in the conventional cell
Cell: a = 5.096 Å, b = 12.861 Å, c = 8.557 Å, β = 103.31 °
Li ×2 at 0.0000 0.0000 0.0000; neighbours 6 O at 1.91–2.35 Å
Mn ×4 at 0.3644 0.8989 0.3473; neighbours 6 O at 2.11–2.36 Å
P ×4 at 0.4737 0.3624 0.0002; neighbours 4 O at 1.46–1.61 Å
P ×4 at 0.1560 0.9291 0.6889; neighbours 4 O at 1.48–1.60 Å
P ×2 at 0.0852 0.2500 0.5185; neighbours 4 O at 1.49–1.58 Å
O ×2 at 0.4730 0.7500 0.0583; neighbours 2 P at 1.57 Å
O ×4 at 0.3470 0.9562 0.5849; neighbours 1 P at 1.50 Å, 2 Mn at 2.18–2.36 Å
O ×2 at 0.3710 0.2500 0.6122; neighbours 1 P at 1.49 Å, 2 Mn at 2.32 Å
O ×4 at 0.3000 0.8618 0.8342; neighbours 2 P at 1.55–1.61 Å
O ×4 at 0.4272 0.5699 0.1169; neighbours 1 P at 1.50 Å, 1 Mn at 2.11 Å, 1 Li at 2.35 Å
O ×4 at 0.2037 0.3738 0.0300; neighbours 1 P at 1.46 Å, 1 Li at 1.91 Å
O ×4 at 0.9395 0.8475 0.5955; neighbours 2 P at 1.58–1.60 Å
O ×4 at 0.0003 0.0155 0.7382; neighbours 1 P at 1.48 Å, 1 Mn at 2.14 Å, 1 Li at 2.25 Å
O ×2 at 0.1363 0.7500 0.3934; neighbours 1 P at 1.49 Å, 2 Mn at 2.32 Å
Volume 272.9 Å³ per formula unit, formation energy -5446 kJ/mol


# Relaxed crystal structures (±0.7 kcal/mol per atom)

Li5V3P8O29
Space group P1 (No. 1), 90 atoms in the conventional cell
Cell: a = 9.570 Å, b = 9.591 Å, c = 13.904 Å, α = 86.18 °, β = 86.44 °, γ = 60.18 °
Li: neighbours 3 to 4 O at 1.81–2.40 Å
V: neighbours 6 O at 1.71–2.12 Å
P: neighbours 4 O at 1.47–1.64 Å
O: neighbours 1 to 2 P at 1.47–1.64 Å, 0 to 2 Li at 1.81–2.40 Å, 0 to 1 V at 1.71–2.12 Å
Volume 552.0 Å³ per formula unit, formation energy -2571 kcal/mol

Li2CrCSO7
Space group P-1 (No. 2), 24 atoms in the conventional cell
Cell: a = 5.046 Å, b = 6.222 Å, c = 8.671 Å, α = 83.13 °, β = 89.88 °, γ = 89.09 °
Li ×2 at 0.2399 0.9809 0.1972; neighbours 5 O at 1.91–2.35 Å
Li ×2 at 0.2528 0.4419 0.1805; neighbours 4 O at 1.94–2.07 Å
Cr ×2 at 0.7798 0.2307 0.3661; neighbours 6 O at 2.04–2.40 Å
C ×2 at 0.7359 0.2425 0.0653; neighbours 3 O at 1.26–1.31 Å
S ×2 at 0.6953 0.7337 0.4241; neighbours 4 O at 1.46–1.49 Å
O ×2 at 0.2480 0.7378 0.0811; neighbours 1 C at 1.26 Å, 2 Li at 1.91–1.94 Å
O ×2 at 0.9479 0.2532 0.1502; neighbours 1 C at 1.31 Å, 2 Li at 1.99–2.23 Å, 1 Cr at 2.04 Å
O ×2 at 0.5153 0.2141 0.1390; neighbours 1 C at 1.29 Å, 2 Li at 1.99–2.04 Å, 1 Cr at 2.39 Å
O ×2 at 0.2240 0.3346 0.4152; neighbours 1 S at 1.46 Å, 1 Li at 2.07 Å, 1 Cr at 2.40 Å
O ×2 at 0.4160 0.8155 0.4217; neighbours 1 S at 1.49 Å, 1 Cr at 2.08 Å, 1 Li at 2.27 Å
O ×2 at 0.8673 0.9110 0.3579; neighbours 1 S at 1.48 Å, 1 Cr at 2.04 Å, 1 Li at 2.35 Å
O ×2 at 0.7174 0.5576 0.3278; neighbours 1 S at 1.46 Å, 1 Cr at 2.04 Å
Volume 135.1 Å³ per formula unit, formation energy -525 kcal/mol

TlBa2Ni2AlO7
Space group P1 (No. 1), 13 atoms in the conventional cell
Cell: a = 3.746 Å, b = 3.767 Å, c = 12.379 Å, α = 86.02 °, β = 86.07 °, γ = 88.53 °
Ba ×1 at 0.5503 0.5528 0.7846; neighbours 9 O at 2.66–3.03 Å
Ba ×1 at 0.4507 0.4524 0.2154; neighbours 9 O at 2.66–3.03 Å
Al ×1 at 0.5009 0.5016 0.5000; neighbours 4 O at 1.85 Å
Tl ×1 at 0.0070 0.0676 0.9998; neighbours 6 O at 2.09–3.12 Å
Ni ×1 at 0.0738 0.0762 0.6148; neighbours 4 O at 1.88–1.91 Å
Ni ×1 at 0.9278 0.9279 0.3854; neighbours 4 O at 1.88–1.91 Å
O ×1 at 0.0363 0.0290 0.8317; neighbours 1 Tl at 2.09 Å, 4 Ba at 2.66–2.80 Å
O ×1 at 0.1139 0.5829 0.5979; neighbours 1 Al at 1.86 Å, 2 Ni at 1.89–1.91 Å, 2 Ba at 2.92–3.02 Å
O ×1 at 0.5798 0.1195 0.5986; neighbours 1 Al at 1.85 Å, 2 Ni at 1.88–1.90 Å, 2 Ba at 2.91–3.03 Å
O ×1 at 0.4218 0.8869 0.4024; neighbours 1 Al at 1.85 Å, 2 Ni at 1.88–1.90 Å, 2 Ba at 2.92–3.03 Å
O ×1 at 0.4911 0.4299 0.9998; neighbours 4 Tl at 2.30–3.12 Å, 2 Ba at 2.67 Å
O ×1 at 0.8865 0.4213 0.4017; neighbours 1 Al at 1.86 Å, 2 Ni at 1.89–1.91 Å, 2 Ba at 2.91–3.02 Å
O ×1 at 0.9601 0.9520 0.1679; neighbours 1 Tl at 2.09 Å, 4 Ba at 2.66–2.78 Å
Volume 173.8 Å³ per formula unit, formation energy -585 kcal/mol